## Crystal structures of KRuN (calculated, ±1.9 kJ/mol)

a) P4_2mc, 61.8 Å³ per formula unit, relative energy 80.2 kJ/mol
   K: 4 N at 2.76–3.42 Å
   Ru: 2 N at 1.80 Å
   N: 2 Ru at 1.80 Å, 4 K at 2.76–3.42 Å

b) R3m, 50.5 Å³ per formula unit, relative energy 0.0 kJ/mol
   K: 4 N at 2.92–3.27 Å
   Ru: 3 N at 1.93 Å
   N: 3 Ru at 1.93 Å, 4 K at 2.92–3.27 Å

## Crystal structures of KSO3 (±3 kJ/mol)

1) P321, 86.9 Å³ per formula unit, energy above the lowest 1.3 kJ/mol; a = 9.807 Å, c = 6.258 Å
   K (0.722, 0.722, 0.000): 8 O at 2.73–3.00 Å
   K (0.379, 0.379, 0.500): 8 O at 2.74–3.48 Å
   S (0.333, 0.667, 0.185): 3 O at 1.45 Å, 1 S at 2.14 Å
   S (0.000, 0.000, 0.328): 3 O at 1.45 Å, 1 S at 2.16 Å
   S (0.333, 0.667, 0.844): 3 O at 1.45 Å, 1 S at 2.14 Å
   O (0.363, 0.823, 0.244): 1 S at 1.45 Å, 3 K at 2.74–3.48 Å
   O (0.244, 0.742, 0.786): 1 S at 1.45 Å, 2 K at 2.73 Å
   O (0.984, 0.850, 0.733): 1 S at 1.45 Å, 3 K at 2.75–3.00 Å
2) P321, 84.0 Å³ per formula unit, energy above the lowest 0.0 kJ/mol; a = 9.660 Å, c = 6.233 Å
   K (0.617, 0.000, 0.000): 8 O at 2.72–2.93 Å
   K (0.294, 0.000, 0.500): 10 O at 2.74–3.45 Å
   S (0.000, 0.000, 0.828): 3 O at 1.45 Å, 1 S at 2.15 Å
   S (0.333, 0.667, 0.743): 3 O at 1.45 Å, 1 S at 2.13 Å
   S (0.333, 0.667, 0.401): 3 O at 1.45 Å, 1 S at 2.13 Å
   O (0.159, 0.125, 0.767): 1 S at 1.45 Å, 3 K at 2.74–3.21 Å
   O (0.205, 0.509, 0.804): 1 S at 1.45 Å, 3 K at 2.77–2.93 Å
   O (0.168, 0.611, 0.346): 1 S at 1.45 Å, 3 K at 2.72–3.45 Å

## Crystal structures of KSbO3

A) Fd-3m, 70.6 Å³ per formula unit, energy above the lowest 10.0 kJ/mol; a = 10.413 Å
   K: 6 O at 2.63 Å
   Sb: 6 O at 1.98 Å
   O: 2 Sb at 1.98 Å, 2 K at 2.63 Å
B) P1, 83.2 Å³ per formula unit, energy above the lowest 240.2 kJ/mol; a = 4.835 Å, b = 6.164 Å, c = 6.569 Å, α = 93.6 °, β = 109.1 °, γ = 112.8 °
   K: 7 O at 2.63–3.08 Å
   Sb: 5 O at 1.93–2.28 Å
   O: 1 to 2 Sb at 1.93–2.28 Å, 2 to 3 K at 2.63–3.08 Å, 0 to 1 O at 1.48 Å
C) Pn-3, 72.5 Å³ per formula unit, energy above the lowest 0.0 kJ/mol; a = 9.545 Å
   K: 9 to 12 O at 2.61–3.54 Å
   Sb: 6 O at 1.95–2.00 Å
   O: 2 Sb at 1.95–2.00 Å, 3 to 4 K at 2.61–3.54 Å
D) P-1, 94.8 Å³ per formula unit, energy above the lowest 305.8 kJ/mol; a = 3.672 Å, b = 6.736 Å, c = 8.210 Å, α = 106.9 °, β = 101.4 °, γ = 91.7 °
   K: 6 O at 2.59–3.45 Å
   Sb: 5 O at 1.85–2.33 Å
   O: 1 to 2 Sb at 1.85–2.33 Å, 1 to 3 K at 2.59–3.45 Å, 0 to 1 O at 1.45 Å
E) P-1, 85.3 Å³ per formula unit, energy above the lowest 235.3 kJ/mol; a = 3.888 Å, b = 6.426 Å, c = 7.025 Å, α = 103.3 °, β = 91.0 °, γ = 92.5 °
   K: 7 O at 2.59–3.21 Å
   Sb: 5 O at 1.96–2.12 Å
   O: 1 to 2 Sb at 1.96–2.12 Å, 2 to 3 K at 2.59–3.21 Å, 0 to 1 O at 1.47 Å
F) R-3, 75.2 Å³ per formula unit, energy above the lowest 2.4 kJ/mol; a = 5.360 Å, c = 18.136 Å
   K: 9 O at 2.58–3.55 Å
   Sb: 6 O at 1.98–2.00 Å
   O: 2 Sb at 1.98–2.00 Å, 3 K at 2.58–3.55 Å